Relaxed crystal structures (computed, ±0.03 eV per atom)

Ca3W2O9
Space group P2_1/m (No. 11), 28 atoms in the conventional cell
Cell: a = 8.495 Å, b = 7.648 Å, c = 9.335 Å, β = 117.06 °
Ca ×2 at 0.3650 0.7500 0.7318; neighbours 5 O at 2.19–2.42 Å
Ca ×2 at 0.5000 0.0000 0.5000; neighbours 6 O at 2.20–2.43 Å
Ca ×2 at 0.1326 0.7500 0.2715; neighbours 5 O at 2.19–2.42 Å
W ×2 at 0.3559 0.2500 0.7858; neighbours 4 O at 1.76–1.79 Å
W ×2 at 0.9298 0.7500 0.7882; neighbours 4 O at 1.76–1.79 Å
O ×2 at 0.3733 0.7500 0.5010; neighbours 4 Ca at 2.19 Å
O ×4 at 0.4188 0.4417 0.7140; neighbours 1 W at 1.79 Å, 2 Ca at 2.42 Å
O ×2 at 0.4579 0.2500 0.9975; neighbours 1 W at 1.76 Å, 1 Ca at 2.28 Å
O ×2 at 0.0969 0.7500 0.7256; neighbours 1 W at 1.76 Å, 1 Ca at 2.25 Å
O ×2 at 0.1246 0.2500 0.7141; neighbours 1 W at 1.76 Å, 1 Ca at 2.25 Å
O ×4 at 0.2040 0.4417 0.2877; neighbours 1 W at 1.79 Å, 2 Ca at 2.42 Å
O ×2 at 0.0303 0.7500 0.9998; neighbours 1 W at 1.76 Å, 1 Ca at 2.28 Å
Volume 270.1 Å³ per formula unit, formation energy -38.86 eV per formula unit

CaW2O4
Space group P1 (No. 1), 28 atoms in the conventional cell
Cell: a = 5.019 Å, b = 5.651 Å, c = 11.935 Å, α = 89.38 °, β = 89.86 °, γ = 89.96 °
Ca ×1 at 0.6414 0.0068 0.4974; neighbours 6 O at 2.20–2.45 Å
Ca ×1 at 0.3692 0.5028 0.0026; neighbours 6 O at 2.17–2.63 Å
Ca ×1 at 0.9809 0.0075 0.9973; neighbours 6 O at 2.17–2.44 Å
Ca ×1 at 0.0475 0.5009 0.5000; neighbours 6 O at 2.22–2.56 Å
W ×1 at 0.0354 0.5176 0.2451; neighbours 6 O at 2.12–2.17 Å, 3 W at 2.63–2.67 Å
W ×1 at 0.9566 0.5087 0.7503; neighbours 6 O at 2.05–2.15 Å, 3 W at 2.61–2.66 Å
W ×1 at 0.0319 0.9874 0.2513; neighbours 6 O at 2.05–2.15 Å, 3 W at 2.53–2.66 Å
W ×1 at 0.9697 0.9778 0.7430; neighbours 6 O at 2.12–2.16 Å, 3 W at 2.55–2.65 Å
W ×1 at 0.4730 0.7716 0.2537; neighbours 6 O at 2.09–2.16 Å, 3 W at 2.53–2.64 Å
W ×1 at 0.5314 0.2291 0.7511; neighbours 6 O at 2.08–2.17 Å, 3 W at 2.62–2.66 Å
W ×1 at 0.4653 0.2385 0.2532; neighbours 6 O at 2.09–2.17 Å, 3 W at 2.60–2.67 Å
W ×1 at 0.5232 0.7634 0.7511; neighbours 6 O at 2.06–2.17 Å, 3 W at 2.55–2.63 Å
O ×1 at 0.6625 0.5077 0.1597; neighbours 3 W at 2.10–2.13 Å, 1 Ca at 2.39 Å
O ×1 at 0.6542 0.4948 0.8653; neighbours 3 W at 2.05–2.13 Å, 1 Ca at 2.17 Å
O ×1 at 0.3102 0.9977 0.3765; neighbours 3 W at 2.05–2.14 Å, 1 Ca at 2.20 Å
O ×1 at 0.3218 0.9964 0.6434; neighbours 3 W at 2.09–2.13 Å, 1 Ca at 2.37 Å
O ×1 at 0.3500 0.5040 0.3637; neighbours 3 W at 2.09–2.12 Å, 1 Ca at 2.22 Å
O ×1 at 0.3220 0.4994 0.6624; neighbours 3 W at 2.10–2.13 Å, 1 Ca at 2.38 Å
O ×1 at 0.6863 0.0041 0.1502; neighbours 3 W at 2.09–2.13 Å, 1 Ca at 2.35 Å
O ×1 at 0.6724 0.9881 0.8702; neighbours 3 W at 2.06–2.13 Å, 1 Ca at 2.17 Å
O ×1 at 0.8254 0.7512 0.3574; neighbours 3 W at 2.10–2.16 Å, 2 Ca at 2.40–2.47 Å
O ×1 at 0.8416 0.2482 0.6295; neighbours 3 W at 2.13–2.15 Å, 2 Ca at 2.33 Å
O ×1 at 0.1596 0.2507 0.1309; neighbours 3 W at 2.12–2.15 Å, 2 Ca at 2.30–2.33 Å
O ×1 at 0.1705 0.7472 0.8565; neighbours 3 W at 2.13–2.17 Å, 2 Ca at 2.43 Å
O ×1 at 0.1851 0.7651 0.1244; neighbours 3 W at 2.12–2.13 Å, 2 Ca at 2.28 Å
O ×1 at 0.1617 0.2399 0.8449; neighbours 3 W at 2.15–2.17 Å, 2 Ca at 2.41–2.63 Å
O ×1 at 0.8350 0.2505 0.3466; neighbours 3 W at 2.12–2.17 Å, 2 Ca at 2.45–2.56 Å
O ×1 at 0.8162 0.7427 0.6224; neighbours 3 W at 2.12 Å, 2 Ca at 2.28–2.32 Å
Volume 84.6 Å³ per formula unit, formation energy -15.21 eV per formula unit

---

Crystal structures of Ca3WO6 (±1.5 kcal/mol)

1) Fm-3m, 135.2 Å³ per formula unit, relative energy 52.6 kcal/mol; a = 8.148 Å
   Ca (0.500, 0.500, 0.000): 6 O at 2.18 Å
   Ca (0.250, 0.250, 0.250): 12 O at 2.88 Å
   W (0.500, 0.500, 0.500): 6 O at 1.90 Å
   O (0.267, 0.000, 0.000): 1 W at 1.90 Å, 5 Ca at 2.18–2.88 Å

2) P2_1/c, 127.4 Å³ per formula unit, relative energy 1.0 kcal/mol; a = 5.514 Å, b = 5.802 Å, c = 9.660 Å, β = 124.5 °
   Ca (0.500, 0.500, 0.500): 6 O at 2.26–2.32 Å
   Ca (0.727, 0.941, 0.743): 8 O at 2.31–2.97 Å
   W (0.000, 0.500, 0.000): 6 O at 1.91–1.93 Å
   O (0.110, 0.445, 0.225): 1 W at 1.92 Å, 3 Ca at 2.31–2.37 Å
   O (0.761, 0.225, 0.928): 1 W at 1.93 Å, 4 Ca at 2.32–2.97 Å
   O (0.334, 0.175, 0.550): 1 W at 1.91 Å, 4 Ca at 2.26–2.74 Å

3) R-3, 137.6 Å³ per formula unit, relative energy 0.0 kcal/mol; a = 9.334 Å, c = 10.940 Å
   Ca (0.730, 0.772, 0.706): 6 O at 2.29–2.43 Å
   W (0.667, 0.333, 0.333): 6 O at 1.93 Å
   W (0.000, 0.000, 0.500): 6 O at 1.92 Å
   O (0.852, 0.491, 0.429): 1 W at 1.93 Å, 3 Ca at 2.29–2.43 Å
   O (0.974, 0.822, 0.604): 1 W at 1.92 Å, 3 Ca at 2.30–2.35 Å

---

Crystal structures of Ca3W2N4 (±6 kJ/mol)

1) Pnna, 137.0 Å³ per formula unit, energy above the lowest 0.0 kJ/mol; a = 5.917 Å, b = 9.951 Å, c = 9.309 Å
   Ca (0.614, 0.158, 0.426): 5 N at 2.44–2.73 Å
   Ca (0.750, 0.500, 0.393): 4 N at 2.51–2.72 Å
   W (0.750, 0.500, 0.728): 4 N at 1.98–2.02 Å, 2 W at 2.70 Å
   W (0.575, 0.250, 0.750): 4 N at 2.00–2.07 Å, 2 W at 2.70 Å
   N (0.766, 0.337, 0.599): 2 W at 2.00–2.02 Å, 3 Ca at 2.51–2.73 Å
   N (0.494, 0.432, 0.843): 2 W at 1.98–2.07 Å, 4 Ca at 2.44–2.72 Å

2) C2/c, 130.2 Å³ per formula unit, energy above the lowest 114.8 kJ/mol; a = 11.002 Å, b = 8.522 Å, c = 5.556 Å, β = 90.2 °
   Ca (0.614, 0.371, 0.527): 6 N at 2.51–2.91 Å
   Ca (0.500, 0.104, 0.250): 6 N at 2.49–2.72 Å
   W (0.302, 0.872, 0.098): 4 N at 1.95–2.10 Å, 1 W at 2.61 Å
   N (0.619, 0.335, 0.007): 2 W at 2.05–2.10 Å, 5 Ca at 2.51–2.91 Å
   N (0.342, 0.921, 0.431): 2 W at 1.95–2.04 Å, 4 Ca at 2.49–2.60 Å